## Polymorphs of Na3HfTaSi3O12 (computed, from a machine-learned potential, ±7 meV/atom)

1) Cc, 258.1 Å³ per formula unit, relative energy 1 meV/atom
   Na: 6 to 8 O at 2.31–3.04 Å
   Hf: 6 O at 1.96–2.13 Å
   Ta: 6 O at 1.89–2.06 Å
   Si: 4 O at 1.59–1.66 Å
   O: 1 Si at 1.59–1.66 Å, 0 to 1 Hf at 1.96–2.13 Å, 0 to 3 Na at 2.31–3.04 Å, 0 to 1 Ta at 1.89–2.06 Å
2) Cc, 258.2 Å³ per formula unit, relative energy 0 meV/atom
   Na: 6 to 8 O at 2.32–2.97 Å
   Hf: 6 O at 1.97–2.13 Å
   Ta: 6 O at 1.90–2.05 Å
   Si: 4 O at 1.60–1.66 Å
   O: 1 Si at 1.60–1.66 Å, 0 to 1 Hf at 1.97–2.13 Å, 0 to 3 Na at 2.32–2.97 Å, 0 to 1 Ta at 1.90–2.05 Å